# Polymorphs of SmH12N3O15 (computed, ±5 kcal/mol)

a) P-1, 314.9 Å³ per formula unit, relative energy 41.1 kcal/mol; a = 7.413 Å, b = 8.077 Å, c = 11.075 Å, α = 83.3 °, β = 85.7 °, γ = 73.2 °
   Sm: 9 O at 2.22–2.66 Å
   H: 1 O at 0.96–1.01 Å
   N: 3 O at 1.20–1.34 Å
   O: 0 to 2 H at 0.96–1.01 Å, 0 to 1 Sm at 2.22–2.66 Å, 0 to 1 N at 1.20–1.34 Å
b) P-1, 343.9 Å³ per formula unit, relative energy 11.8 kcal/mol; a = 7.324 Å, b = 9.187 Å, c = 11.280 Å, α = 101.8 °, β = 93.8 °, γ = 110.5 °
   Sm: 9 O at 2.35–2.54 Å
   H: 1 O at 0.96–0.99 Å
   N: 3 O at 1.21–1.27 Å
   O: 0 to 2 H at 0.96–0.99 Å, 0 to 1 Sm at 2.35–2.54 Å, 0 to 1 N at 1.21–1.27 Å
c) P1, 326.2 Å³ per formula unit, relative energy 113.7 kcal/mol; a = 7.227 Å, b = 9.572 Å, c = 10.146 Å, α = 105.2 °, β = 94.5 °, γ = 103.1 °
   Sm: 9 O at 2.30–2.69 Å
   H: 1 O at 0.97–1.03 Å
   N: 2 to 3 O at 1.20–1.34 Å
   O: 0 to 2 H at 0.97–1.03 Å, 0 to 2 Sm at 2.30–2.69 Å, 0 to 1 N at 1.20–1.34 Å, 0 to 1 O at 1.44 Å
d) P-1, 302.6 Å³ per formula unit, relative energy 0.0 kcal/mol; a = 6.648 Å, b = 9.059 Å, c = 11.576 Å, α = 68.6 °, β = 88.4 °, γ = 69.8 °
   Sm: 10 O at 2.38–2.71 Å
   H: 1 O at 0.96–0.98 Å
   N: 3 O at 1.22–1.28 Å
   O: 0 to 2 H at 0.96–0.98 Å, 0 to 1 Sm at 2.38–2.71 Å, 0 to 1 N at 1.22–1.28 Å


# Polymorphs of SmNiIn (±0.5 kcal/mol)

a) P-62m, 61.3 Å³ per formula unit, energy above the lowest 0.0 kcal/mol; a = 7.407 Å, c = 3.869 Å
   Sm (0.000, 0.413, 0.000): 5 Ni at 2.95–3.06 Å, 6 In at 3.16–3.30 Å, 6 Sm at 3.87 Å
   In (0.000, 0.751, 0.500): 4 Ni at 2.67–2.83 Å, 6 Sm at 3.16–3.30 Å, 2 In at 3.20 Å
   Ni (0.333, 0.667, 0.500): 3 In at 2.83 Å, 6 Sm at 2.95 Å
   Ni (0.000, 0.000, 0.000): 6 In at 2.67 Å, 3 Sm at 3.06 Å

b) Amm2, 65.4 Å³ per formula unit, energy above the lowest 8.1 kcal/mol; a = 3.793 Å, b = 4.036 Å, c = 8.542 Å
   Sm (0.000, 0.000, 0.640): 6 Ni at 2.93–3.81 Å, 6 In at 3.23 Å, 8 Sm at 3.79–4.72 Å
   In (0.500, 0.500, 0.833): 3 Ni at 2.61–2.62 Å, 6 Sm at 3.23 Å
   Ni (0.500, 0.500, 0.526): 3 In at 2.61–2.62 Å, 6 Sm at 2.93–3.81 Å


# Sm2TIn, T = Zn, Cd and Hg, space group Fm-3m (No. 225) (±0.05 eV/atom)

Sm2ZnIn: a 7.423 Å; energy of formation -0.485 eV/atom. Sm2CdIn: a 7.558 Å; energy of formation -0.511 eV/atom. Sm2HgIn: a 7.537 Å; energy of formation -0.629 eV/atom.


# Polymorphs of Sm2CuIn3 (±7 meV/atom)

1) P3m1, 143.1 Å³ per formula unit, relative energy 0 meV/atom
   Sm: 3 Cu at 3.05 Å, 9 In at 3.15–3.62 Å, 8 Sm at 3.49–4.69 Å
   Sm: 9 In at 3.16–3.63 Å, 3 Cu at 3.42 Å, 8 Sm at 3.49–4.69 Å
   In: 3 Cu at 2.74 Å, 6 Sm at 3.17–3.27 Å, 1 In at 3.27 Å
   In: 4 In at 2.82–3.27 Å, 6 Sm at 3.16–3.62 Å
   In: 3 In at 2.82 Å, 1 Cu at 3.00 Å, 6 Sm at 3.15–3.63 Å
   Cu: 4 In at 2.74–3.00 Å, 6 Sm at 3.05–3.42 Å
2) Pmm2, 141.8 Å³ per formula unit, relative energy 4 meV/atom
   Sm: 2 Cu at 3.18 Å, 10 In at 3.30–3.49 Å, 8 Sm at 3.65–4.87 Å
   Sm: 8 In at 3.15–3.36 Å, 4 Cu at 3.28 Å, 8 Sm at 3.65–4.87 Å
   In: 3 In at 2.82–2.84 Å, 6 Sm at 3.32–3.36 Å
   In: 2 Cu at 2.66 Å, 1 In at 2.84 Å, 6 Sm at 3.15–3.30 Å
   In: 1 Cu at 2.64 Å, 2 In at 2.82 Å, 6 Sm at 3.25–3.49 Å
   Cu: 3 In at 2.64–2.66 Å, 6 Sm at 3.18–3.28 Å


# Polymorphs of Sm2Ni2In (±0.8 kcal/mol)

a) P4/mbm, 102.2 Å³ per formula unit, relative energy 1.3 kcal/mol; a = 7.407 Å, c = 3.725 Å
   Sm (0.176, 0.676, 0.500): 6 Ni at 2.83–2.91 Å, 4 In at 3.31 Å, 7 Sm at 3.69–3.86 Å
   In (0.500, 0.500, 0.000): 4 Ni at 2.95 Å, 8 Sm at 3.31 Å
   Ni (0.621, 0.121, 0.000): 1 Ni at 2.53 Å, 6 Sm at 2.83–2.91 Å, 2 In at 2.95 Å
b) Cmmm, 104.4 Å³ per formula unit, relative energy 0.0 kcal/mol; a = 3.958 Å, b = 14.163 Å, c = 3.725 Å
   Sm (0.000, 0.137, 0.000): 6 Ni at 2.85–3.00 Å, 4 In at 3.34 Å, 7 Sm at 3.72–3.96 Å
   In (0.000, 0.500, 0.500): 2 Ni at 2.79 Å, 8 Sm at 3.34 Å
   Ni (0.000, 0.303, 0.500): 2 Ni at 2.48 Å, 1 In at 2.79 Å, 6 Sm at 2.85–3.00 Å


# Polymorphs of K3SmF6 (±7 meV/atom)

a) I4/mmm, 231.0 Å³ per formula unit, energy above the lowest 42 meV/atom; a = 7.086 Å, c = 9.200 Å
   K (0.000, 0.500, 0.250): 4 F at 2.66 Å
   K (0.500, 0.500, 0.000): 2 F at 2.37 Å
   Sm (0.000, 0.000, 0.000): 6 F at 2.21–2.23 Å
   F (0.812, 0.500, 0.500): 1 Sm at 2.21 Å, 2 K at 2.66 Å
   F (0.500, 0.500, 0.743): 1 Sm at 2.23 Å, 1 K at 2.37 Å

b) Fm-3m, 205.2 Å³ per formula unit, energy above the lowest 0 meV/atom; a = 9.363 Å
   K (0.750, 0.250, 0.250): 12 F at 3.31 Å
   K (0.500, 0.500, 0.000): 6 F at 2.47 Å
   Sm (0.500, 0.000, 0.000): 6 F at 2.21 Å
   F (0.736, 0.000, 0.000): 1 Sm at 2.21 Å, 5 K at 2.47–3.31 Å